Numbers of S neighbours of As, 355 sites with S alone (calculated, from a machine-learned potential)

{"neighbours": "3", "share": "86%"}
{"neighbours": "4", "share": "13%"}
{"neighbours": "other", "share": "1%"}

Median bond lengths in relaxed crystals

{"bond": "As(III)–S", "neighbours": "3", "average length, median (Å)": "2.26", "average length, middle 80% (Å)": "2.25–2.29", "crystals": "16", "example": "Cs2As8S13"}

Mixtures of solids and their lowest-energy products at 0 K

As2S3 + 6 CuS → S + 2 Cu3AsS4
Formation energies (kJ/mol): As2S3 -88.2; CuS -54.3; S 0.0; Cu3AsS4 -249.4.
ΔE = 1×(0.0) + 2×(-249.4) − 1×(-88.2) − 6×(-54.3) ≈ -85 ± 60 kJ/mol

FeBr2 + CoBr2: no products of lower energy found

Sb2Te3 + 6 Rb → 2 Sb + 3 Rb2Te
Formation energies (kJ/mol): Sb2Te3 -55.9; Rb 0.0; Sb 0.0; Rb2Te -339.5.
ΔE = 2×(0.0) + 3×(-339.5) − 1×(-55.9) − 6×(0.0) ≈ -963 ± 40 kJ/mol

Gd2Te3 + PdTe: no products of lower energy found

Ce2O3 + Rh: no products of lower energy found

LaI3 + AsI3: no products of lower energy found

Median bond lengths in relaxed crystals

As–S: neighbours 3; average length, median 2.26 Å; average length, middle 80% 2.25–2.29 Å; crystals 103; example TlAs5S8. As–S: neighbours 4; average length, median 2.16 Å; average length, middle 80% 2.15–2.22 Å; crystals 35; example Mn3H26As2N10S8.

Mixtures of solids and their lowest-energy products at 0 K

As2S3 + La2S3 → 2 AsS + 2 LaS2   -5 ± 5 kcal/mol
NdF3 + Ho → Nd + HoF3   -1 ± 2 kcal/mol

As2S3 + 2 IrS2 -> 5 S + 2 IrAsS
Formation energies (kcal/mol): As2S3 -21.1; IrS2 -31.8; S 0.0; IrAsS -47.4.
ΔE = 5×(0.0) + 2×(-47.4) − 1×(-21.1) − 2×(-31.8) ≈ -10 ± 9 kcal/mol

3 TcO2 + 4 Ac -> 3 Tc + 2 Ac2O3
Formation energies (kcal/mol): TcO2 -107.2; Ac 0.0; Tc 0.0; Ac2O3 -421.9.
ΔE = 3×(0.0) + 2×(-421.9) − 3×(-107.2) − 4×(0.0) ≈ -522 ± 6 kcal/mol

TlI3 + CeI3: no products of lower energy found

Isostructural XAsS, X = La, Ce, Pr, Nd, Sm, Eu, Gd, Tb and Dy, Pnma (No. 62) (±3 kJ/mol per atom)

| compound | a (Å) | b (Å) | c (Å) | X–S distance (Å) | energy of formation (kJ/mol) |
| --- | --- | --- | --- | --- | --- |
| LaAsS | 17.598 | 3.946 | 4.040 | 2.90 | -546 |
| CeAsS | 17.344 | 3.909 | 3.983 | 2.87 | -541 |
| PrAsS | 17.233 | 3.890 | 3.960 | 2.85 | -535 |
| NdAsS | 17.140 | 3.873 | 3.935 | 2.84 | -534 |
| SmAsS | 16.995 | 3.841 | 3.899 | 2.81 | -527 |
| EuAsS | 17.066 | 3.826 | 3.898 | 2.80 | -434 |
| GdAsS | 16.901 | 3.821 | 3.860 | 2.80 | -525 |
| TbAsS | 16.782 | 3.806 | 3.836 | 2.78 | -525 |
| DyAsS | 16.718 | 3.795 | 3.826 | 2.78 | -525 |

Relaxed crystal structure (±0.7 kcal/mol per atom)

### Na2CSbAsO7
Space group P2_1/m (No. 11), 24 atoms in the conventional cell
Cell: a = 5.487 Å, b = 6.856 Å, c = 9.441 Å, β = 92.06 °
Na ×4; neighbours 6 O at 2.31–2.76 Å
Sb ×2; neighbours 5 O at 2.06–2.37 Å
As ×2; neighbours 4 O at 1.64–1.73 Å
C ×2; neighbours 3 O at 1.23–1.34 Å
O ×2; neighbours 1 C at 1.23 Å, 2 Na at 2.31 Å
O ×2; neighbours 1 C at 1.34 Å, 1 Sb at 2.06 Å, 2 Na at 2.44 Å
O ×2; neighbours 1 C at 1.29 Å, 1 Sb at 2.37 Å, 2 Na at 2.45 Å
O ×4; neighbours 1 As at 1.69 Å, 1 Sb at 2.17 Å, 1 Na at 2.38 Å
O ×2; neighbours 1 As at 1.73 Å, 1 Sb at 2.09 Å, 2 Na at 2.76 Å
O ×2; neighbours 1 As at 1.64 Å, 2 Na at 2.32 Å
Volume 177.5 Å³ per formula unit, formation energy -479 kcal/mol